# Relaxed crystal structure (computed, machine-learned potential, ±0.7 kcal/mol per atom)

### LiCuMnO4
Space group Imma (No. 74), 28 atoms in the conventional cell
Cell: a = 5.691 Å, b = 5.794 Å, c = 8.161 Å
Li ×4 at 0.5000 0.7500 0.3786; neighbours 4 O at 1.91–1.96 Å
Mn ×4 at 0.2500 0.2500 0.2500; neighbours 6 O at 1.88–1.91 Å
Cu ×4 at 0.0000 0.5000 0.5000; neighbours 6 O at 1.96–2.00 Å
O ×8 at 0.7686 0.7500 0.5197; neighbours 1 Mn at 1.88 Å, 1 Li at 1.91 Å, 2 Cu at 1.96 Å
O ×8 at 0.5000 0.0303 0.2442; neighbours 2 Mn at 1.91 Å, 1 Li at 1.96 Å, 1 Cu at 2.00 Å
Volume 67.3 Å³ per formula unit, formation energy -246 kcal/mol